Relaxed crystal structure (calculated, machine-learned potential, ±0.03 eV/atom)

BaLaI5
Space group P1 (No. 1), 14 atoms in the conventional cell
Cell: a = 6.339 Å, b = 7.887 Å, c = 11.415 Å, α = 88.98 °, β = 73.92 °, γ = 86.34 °
Ba ×1 at 0.6515 0.2203 0.6524; neighbours 10 I at 3.54–4.46 Å
Ba ×1 at 0.3056 0.7208 0.3471; neighbours 10 I at 3.55–4.46 Å
La ×1 at 0.9300 0.2567 0.1586; neighbours 8 I at 3.21–3.44 Å
La ×1 at 0.0886 0.7567 0.8410; neighbours 8 I at 3.21–3.44 Å
I ×1 at 0.8058 0.1149 0.9255; neighbours 2 La at 3.21–3.26 Å, 1 Ba at 3.58 Å
I ×1 at 0.7951 0.9825 0.3761; neighbours 1 La at 3.23 Å, 3 Ba at 3.56–3.93 Å
I ×1 at 0.6291 0.7725 0.7352; neighbours 2 La at 3.31–3.44 Å, 2 Ba at 3.64–4.46 Å
I ×1 at 0.7904 0.4994 0.3997; neighbours 1 La at 3.26 Å, 3 Ba at 3.54–3.70 Å
I ×1 at 0.7317 0.6149 0.0741; neighbours 2 La at 3.21–3.26 Å, 1 Ba at 3.58 Å
I ×1 at 0.3035 0.4085 0.9314; neighbours 2 La at 3.26 Å, 1 Ba at 3.61 Å
I ×1 at 0.1719 0.4832 0.6231; neighbours 1 La at 3.23 Å, 3 Ba at 3.56–3.94 Å
I ×1 at 0.3648 0.2728 0.2643; neighbours 2 La at 3.31–3.44 Å, 2 Ba at 3.64–4.46 Å
I ×1 at 0.1896 0.9999 0.6000; neighbours 1 La at 3.26 Å, 3 Ba at 3.55–3.69 Å
I ×1 at 0.2354 0.9086 0.0681; neighbours 2 La at 3.26 Å, 1 Ba at 3.61 Å
Volume 273.6 Å³ per formula unit, formation energy -1.869 eV/atom